# Volume per formula unit in Å³ of Rb2AXF6, I4/mmm (computed, from a machine-learned potential, ±2%)

| A \ X | Ti | Mn | Ni |
| --- | --- | --- | --- |
| Li | 138.0 | 136.3 | 132.8 |
| Na | 151.1 | 147.6 | 142.1 |
| K | 175.2 | 170.5 | 162.8 |

* * *

# Average voltages against Na, lowest structures at 0 K (±0.14 V)

| composition without Na | step | Na per unit of it | voltage against Na metal (V) |
| --- | --- | --- | --- |
| Rb2CuF6 | Rb2CuF6 to Rb2NaCuF6 | 0 to 1 | 6.93 |
| Rb2MnF6 | Rb2MnF6 to Rb2NaMnF6 | 0 to 1 | 4.41 |

* * *

# Lowest-energy products of mixtures of solids, 0 K

6 RbF + 4 IrF3 ⟶ Ir + 3 Rb2IrF6   -6.37 ± 0.6 eV
HfBr4 + MnBr2: no products of lower energy found
HfCl4 + CCl3: no products of lower energy found
WCl4 + PaCl5: no products of lower energy found
2 NbBr5 + 5 Cd ⟶ 2 Nb + 5 CdBr2   -4.72 ± 0.3 eV
Li2S + K: no products of lower energy found
GeBr4 + LiBr: no products of lower energy found
ScN + P3N5: no products of lower energy found
3 AsF5 + 5 Er ⟶ 3 As + 5 ErF3   -48.80 ± 0.5 eV
3 PdSe + 2 Sm ⟶ 3 Pd + Sm2Se3   -8.55 ± 0.3 eV

* * *

RbF + CaF2 ⟶ RbCaF3   -0.10 ± 0.04 eV
Ta3N5 + AlN: no products of lower energy found
PmBr3 + Hg: no products of lower energy found
PdS2 + 4 K ⟶ Pd + 2 K2S   -6.54 ± 0.2 eV
SiI4 + 2 Be ⟶ Si + 2 BeI2   -2.21 ± 0.14 eV
CaF2 + Ba: no products of lower energy found